## Lowest-energy products of mixtures of solids, 0 K (computed, from a machine-learned potential)

RuSe2 + TiSe2: no products of lower energy found
Ce2S3 + Fe: no products of lower energy found
BaS + Ru: no products of lower energy found
3 Ag2O + 3 GeO2 -> Ag2Ge2O5 + Ag4GeO4   -6 ± 30 kJ/mol
Er2Te3 + WTe2: no products of lower energy found
3 CdI2 + 2 Zr -> 3 Cd + 2 ZrI3   -229 ± 20 kJ/mol
NaI + Sr: no products of lower energy found
SnF4 + NbF5: no products of lower energy found
MoSe2 + 2 Sr -> Mo + 2 SrSe   -698 ± 18 kJ/mol
3 FeCl2 + 2 Er -> 3 Fe + 2 ErCl3   -903 ± 20 kJ/mol

* * *

RuSe2 + Ag2Se: no products of lower energy found
3 PdF2 + 2 Er → 3 Pd + 2 ErF3   -558 ± 5 kcal/mol

* * *

## RuMSe, M = P, As and Sb, space group P2_1/c (No. 14) (±3 kJ/mol per atom)

| compound | a (Å) | b (Å) | c (Å) | β (°) | volume per formula unit (Å³) | formation energy (kJ/mol) |
| --- | --- | --- | --- | --- | --- | --- |
| RuPSe | 5.886 | 5.911 | 5.971 | 112.0 | 48.1 | -155 |
| RuAsSe | 6.051 | 6.047 | 6.119 | 112.5 | 51.7 | -144 |
| RuSbSe | 6.331 | 6.283 | 6.371 | 113.0 | 58.3 | -142 |